## Crystal structures (computed, machine-learned potential, ±1.2 kcal/mol per atom)

CsV3H8B2P4O22
Space group C2/m (No. 12), 80 atoms in the conventional cell
Cell: a = 9.525 Å, b = 18.407 Å, c = 5.008 Å, β = 110.55 °
Cs ×2 at 0.5000 0.5000 0.5000; neighbours 14 O at 3.18–3.89 Å
V ×4 at 0.7500 0.7500 0.5000; neighbours 6 O at 1.97–2.02 Å
V ×2 at 0.0000 0.5000 0.0000; neighbours 6 O at 1.98–2.08 Å
B ×4 at 0.0000 0.8356 0.0000; neighbours 4 O at 1.47 Å
P ×8 at 0.7142 0.8609 0.9786; neighbours 4 O at 1.52–1.57 Å
H ×8 at 0.0277 0.7527 0.7551; neighbours 1 O at 0.99 Å
H ×8 at 0.6411 0.9588 0.5295; neighbours 1 O at 0.98 Å
O ×8 at 0.9488 0.7888 0.7461; neighbours 1 H at 0.99 Å, 1 B at 1.47 Å, 1 V at 1.99 Å
O ×8 at 0.8761 0.8835 0.9953; neighbours 1 B at 1.47 Å, 1 P at 1.57 Å, 2 Cs at 3.21–3.77 Å
O ×8 at 0.7842 0.6600 0.7273; neighbours 1 P at 1.52 Å, 1 V at 1.97 Å, 1 Cs at 3.89 Å
O ×8 at 0.6611 0.7991 0.7641; neighbours 1 P at 1.52 Å, 1 V at 2.02 Å
O ×8 at 0.6161 0.9277 0.8715; neighbours 1 P at 1.52 Å, 1 V at 1.98 Å
O ×4 at 0.1531 0.5000 0.4161; neighbours 2 H at 0.98 Å, 1 V at 2.08 Å, 1 Cs at 3.18 Å
Volume 411.0 Å³ per formula unit, formation energy -2040 kcal/mol

AgCa2SbO6
Space group P2_1/m (No. 11), 20 atoms in the conventional cell
Cell: a = 5.678 Å, b = 7.542 Å, c = 6.009 Å, β = 102.60 °
Ca ×2 at 0.9709 0.7500 0.9252; neighbours 8 O at 2.39–2.58 Å
Ca ×2 at 0.4612 0.7500 0.4547; neighbours 6 O at 2.29–2.55 Å
Ag ×2 at 0.0000 0.5000 0.5000; neighbours 4 O at 1.99 Å
Sb ×2 at 0.5000 0.5000 0.0000; neighbours 6 O at 1.93–2.02 Å
O ×4 at 0.1586 0.4571 0.8258; neighbours 1 Ag at 1.99 Å, 1 Sb at 2.02 Å, 2 Ca at 2.39–2.58 Å
O ×4 at 0.3739 0.0523 0.2661; neighbours 1 Sb at 1.93 Å, 3 Ca at 2.29–2.55 Å
O ×2 at 0.5942 0.2500 0.9467; neighbours 2 Sb at 2.00 Å, 2 Ca at 2.36–2.42 Å
O ×2 at 0.0979 0.7500 0.5706; neighbours 2 Ag at 1.99 Å, 2 Ca at 2.32–2.39 Å
Volume 125.6 Å³ per formula unit, formation energy -459 kcal/mol

Hf2Ir6B
Space group P4/mmm (No. 123), 9 atoms in the conventional cell
Cell: a = 4.048 Å, c = 7.914 Å
Hf ×2 at 0.0000 0.0000 0.7377; neighbours 12 Ir at 2.76–2.90 Å, 6 Hf at 3.76–4.15 Å
B ×1 at 0.5000 0.5000 0.0000; neighbours 6 Ir at 2.02–2.07 Å
Ir ×2 at 0.0000 0.5000 0.0000; neighbours 2 B at 2.02 Å, 8 Ir at 2.86–2.89 Å, 4 Hf at 2.90 Å
Ir ×2 at 0.0000 0.5000 0.5000; neighbours 4 Hf at 2.76 Å, 8 Ir at 2.77–2.86 Å
Ir ×2 at 0.5000 0.5000 0.7390; neighbours 1 B at 2.07 Å, 8 Ir at 2.77–2.89 Å, 4 Hf at 2.86 Å
Volume 129.7 Å³ per formula unit, formation energy -157 kcal/mol